## Crystal structures of Ba2Cu2La2Fe2O11 (computed, machine-learned potential, ±12 kJ/mol)

A) Cm, 241.2 Å³ per formula unit, relative energy 0.0 kJ/mol
   Ba: 10 O at 2.67–3.07 Å
   La: 12 O at 2.48–3.15 Å
   Fe: 5 to 6 O at 1.77–2.03 Å
   Cu: 5 to 6 O at 1.86–2.13 Å
   O: 1 Cu at 1.86–2.13 Å, 1 Fe at 1.77–2.03 Å, 0 to 4 La at 2.48–3.15 Å, 0 to 4 Ba at 2.67–3.07 Å

B) P4mm, 238.6 Å³ per formula unit, relative energy 39.3 kJ/mol
   Ba: 10 O at 2.77–2.84 Å
   La: 12 O at 2.64–2.78 Å
   Fe: 5 to 6 O at 1.75–2.02 Å
   Cu: 5 to 6 O at 1.92–2.10 Å
   O: 1 Fe at 1.75–2.02 Å, 1 Cu at 1.92–2.10 Å, 0 to 4 Ba at 2.77–2.84 Å, 0 to 4 La at 2.64–2.78 Å

* * *

## Crystal structures of Ba2LaVO6 (±6 kJ/mol)

1) Pn-3, 150.2 Å³ per formula unit, relative energy 0.0 kJ/mol; a = 8.438 Å; origin choice 2
   Ba (0.250, 0.250, 0.250): 12 O at 2.99 Å
   Ba (0.750, 0.750, 0.250): 12 O at 2.86–3.12 Å
   La (0.500, 0.500, 0.500): 6 O at 2.34 Å
   V (0.000, 0.000, 0.000): 6 O at 1.89 Å
   O (0.989, 0.011, 0.223): 1 V at 1.89 Å, 1 La at 2.34 Å, 4 Ba at 2.86–3.12 Å

2) Fm-3m, 150.3 Å³ per formula unit, relative energy 0.5 kJ/mol; a = 8.441 Å
   Ba (0.750, 0.750, 0.750): 12 O at 2.99 Å
   La (0.000, 0.500, 0.000): 6 O at 2.34 Å
   V (0.000, 0.000, 0.000): 6 O at 1.88 Å
   O (0.277, 0.000, 0.500): 1 V at 1.88 Å, 1 La at 2.34 Å, 4 Ba at 2.99 Å

* * *

## Crystal structures of BaLaMn2O6

A) Imm2, 117.4 Å³ per formula unit, relative energy 36.5 kJ/mol; a = 5.497 Å, b = 7.754 Å, c = 5.510 Å
   Ba (0.500, 0.000, 0.000): 12 O at 2.66–2.85 Å
   La (0.000, 0.000, 0.503): 12 O at 2.54–2.97 Å
   Mn (0.500, 0.250, 0.500): 6 O at 1.94 Å
   O (0.243, 0.234, 0.743): 2 Mn at 1.95 Å, 2 La at 2.61–2.88 Å, 2 Ba at 2.70–2.80 Å
   O (0.500, 0.500, 0.543): 2 Mn at 1.95 Å, 2 La at 2.54–2.97 Å, 2 Ba at 2.76 Å
   O (0.000, 0.500, 0.983): 2 Mn at 1.94 Å, 2 Ba at 2.66–2.85 Å, 2 La at 2.75 Å
B) P4/mmm, 117.3 Å³ per formula unit, relative energy 0.0 kJ/mol; a = 3.887 Å, c = 7.766 Å
   Ba (0.000, 0.000, 0.000): 12 O at 2.75–2.85 Å
   La (0.000, 0.000, 0.500): 12 O at 2.65–2.75 Å
   Mn (0.500, 0.500, 0.748): 6 O at 1.93–1.95 Å
   O (0.000, 0.500, 0.731): 2 Mn at 1.95 Å, 2 La at 2.65 Å, 2 Ba at 2.85 Å
   O (0.500, 0.500, 0.000): 2 Mn at 1.95 Å, 4 Ba at 2.75 Å
   O (0.500, 0.500, 0.500): 2 Mn at 1.93 Å, 4 La at 2.75 Å
C) Fm-3m, 117.1 Å³ per formula unit, relative energy 38.7 kJ/mol; a = 7.767 Å
   Ba (0.000, 0.000, 0.000): 12 O at 2.75 Å
   La (0.000, 0.000, 0.500): 12 O at 2.75 Å
   Mn (0.750, 0.250, 0.750): 6 O at 1.94 Å
   O (0.250, 0.250, 0.500): 2 Mn at 1.94 Å, 2 La at 2.75 Å, 2 Ba at 2.75 Å

* * *

## Relaxed crystal structures (±0.05 eV/atom)

Ba3La
Space group P6_3/mmc (No. 194), 8 atoms in the conventional cell
Cell: a = 8.452 Å, c = 6.817 Å
Ba ×6 at 0.3431 0.1716 0.7500; neighbours 8 Ba at 4.10–4.35 Å, 4 La at 4.15–4.23 Å
La ×2 at 0.6667 0.3333 0.2500; neighbours 12 Ba at 4.15–4.23 Å
Volume 210.9 Å³ per formula unit, formation energy 0.163 eV/atom

Ca4Bi6O13
Space group Amm2 (No. 38), 46 atoms in the conventional cell
Cell: a = 7.195 Å, b = 17.296 Å, c = 5.913 Å
Ca ×8 at 0.7467 0.7146 0.5652; neighbours 7 O at 2.36–2.53 Å
Bi ×4 at 0.0000 0.6123 0.0050; neighbours 5 O at 2.05–2.38 Å
Bi ×4 at 0.2266 0.5000 0.4914; neighbours 3 O at 2.04–2.06 Å
Bi ×4 at 0.5000 0.8892 0.5170; neighbours 5 O at 2.08–2.64 Å
O ×2 at 0.5000 0.5000 0.3995; neighbours 2 Bi at 2.04 Å
O ×4 at 0.0000 0.7201 0.8611; neighbours 1 Bi at 2.05 Å, 4 Ca at 2.46–2.53 Å
O ×8 at 0.7414 0.8471 0.7084; neighbours 2 Bi at 2.20–2.32 Å, 2 Ca at 2.36–2.44 Å
O ×8 at 0.2291 0.5892 0.7233; neighbours 3 Bi at 2.06–2.64 Å, 1 Ca at 2.37 Å
O ×4 at 0.5000 0.7838 0.3496; neighbours 1 Bi at 2.08 Å, 4 Ca at 2.45–2.49 Å
Volume 367.9 Å³ per formula unit, formation energy -1.958 eV/atom

Sc4Ti3O12
Space group P1 (No. 1), 19 atoms in the conventional cell
Cell: a = 5.872 Å, b = 5.945 Å, c = 6.030 Å, α = 99.50 °, β = 99.37 °, γ = 99.20 °
Sc ×1 at 0.7009 0.8676 0.3851; neighbours 7 O at 2.04–2.29 Å
Sc ×1 at 0.1496 0.6079 0.3251; neighbours 7 O at 2.04–2.69 Å
Sc ×1 at 0.6109 0.3084 0.1324; neighbours 7 O at 2.03–2.48 Å
Sc ×1 at 0.3070 0.1345 0.6124; neighbours 7 O at 2.03–2.41 Å
Ti ×1 at 0.9918 0.0052 0.0051; neighbours 6 O at 1.84–2.03 Å
Ti ×1 at 0.8491 0.3922 0.6680; neighbours 6 O at 1.87–2.08 Å
Ti ×1 at 0.3706 0.7049 0.8623; neighbours 7 O at 1.92–2.32 Å
O ×1 at 0.0422 0.6781 0.8940; neighbours 3 Ti at 1.95–2.04 Å, 1 Sc at 2.69 Å
O ×1 at 0.6792 0.9056 0.0305; neighbours 2 Ti at 1.88–2.01 Å, 2 Sc at 2.17–2.48 Å
O ×1 at 0.9148 0.0830 0.6906; neighbours 2 Ti at 1.96–2.02 Å, 2 Sc at 2.14–2.41 Å
O ×1 at 0.9646 0.3058 0.1158; neighbours 1 Ti at 1.84 Å, 2 Sc at 2.04–2.10 Å
O ×1 at 0.3139 0.0577 0.9441; neighbours 2 Ti at 1.97–2.17 Å, 2 Sc at 2.12 Å
O ×1 at 0.0751 0.9387 0.3131; neighbours 1 Ti at 1.96 Å, 3 Sc at 2.09–2.29 Å
O ×1 at 0.5797 0.1791 0.4195; neighbours 3 Sc at 2.03–2.14 Å, 1 Ti at 2.08 Å
O ×1 at 0.1847 0.4352 0.6075; neighbours 2 Sc at 2.03–2.13 Å, 2 Ti at 2.05 Å
O ×1 at 0.4215 0.5917 0.1554; neighbours 1 Ti at 1.99 Å, 3 Sc at 2.04–2.22 Å
O ×1 at 0.4284 0.8132 0.5901; neighbours 1 Ti at 1.92 Å, 3 Sc at 2.13–2.19 Å
O ×1 at 0.8181 0.5702 0.4316; neighbours 1 Ti at 1.91 Å, 3 Sc at 2.04–2.22 Å
O ×1 at 0.5979 0.4209 0.8176; neighbours 2 Ti at 1.87–2.32 Å, 2 Sc at 2.11–2.24 Å
Volume 201.0 Å³ per formula unit, formation energy -3.640 eV/atom

* * *

## Crystal structures of Ba3Cu6La3O14 (±7 meV/atom)

A) P2/m, 351.6 Å³ per formula unit, energy above the lowest 83 meV/atom; a = 5.580 Å, b = 5.636 Å, c = 11.182 Å, β = 91.6 °
   Ba: 8 to 10 O at 2.62–3.03 Å
   La: 8 to 10 O at 2.36–3.24 Å
   Cu: 4 to 6 O at 1.84–2.23 Å
   O: 2 Cu at 1.84–2.23 Å, 2 La at 2.36–3.24 Å, 2 Ba at 2.62–3.03 Å
B) Fmm2, 350.5 Å³ per formula unit, energy above the lowest 0 meV/atom; a = 7.672 Å, b = 7.842 Å, c = 23.300 Å
   Ba: 10 O at 2.75–3.17 Å
   La: 8 to 10 O at 2.45–2.80 Å
   Cu: 4 to 5 O at 1.84–2.24 Å
   O: 2 Cu at 1.84–2.24 Å, 1 to 4 Ba at 2.75–3.17 Å, 0 to 3 La at 2.45–2.80 Å

* * *

## Relaxed crystal structures (±6 kJ/mol per atom)

BaCoLa2S5
Space group I4/mcm (No. 140), 36 atoms in the conventional cell
Cell: a = 7.919 Å, c = 13.552 Å
Ba ×4 at 0.5000 0.5000 0.2500; neighbours 10 S at 3.39 Å
La ×8 at 0.1624 0.3376 0.5000; neighbours 8 S at 2.81–3.09 Å
Co ×4 at 0.5000 0.0000 0.2500; neighbours 4 S at 2.26 Å
S ×16 at 0.3514 0.8514 0.1368; neighbours 1 Co at 2.26 Å, 3 La at 2.81–3.09 Å, 2 Ba at 3.39 Å
S ×4 at 0.0000 0.0000 0.0000; neighbours 4 La at 2.97 Å, 2 Ba at 3.39 Å
Volume 212.5 Å³ per formula unit, formation energy -1790 kJ/mol

---

PbSe
Space group Cmcm (No. 63), 8 atoms in the conventional cell
Cell: a = 4.245 Å, b = 11.721 Å, c = 4.409 Å
Pb ×4 at 0.0000 0.8724 0.7500; neighbours 7 Se at 2.78–3.74 Å
Se ×4 at 0.0000 0.6352 0.7500; neighbours 7 Pb at 2.78–3.74 Å
Volume 54.8 Å³ per formula unit, formation energy -94 kJ/mol

---

CuLaMo2O8
Space group Pbca (No. 61), 96 atoms in the conventional cell
Cell: a = 10.087 Å, b = 10.111 Å, c = 13.405 Å
La ×8 at 0.0415 0.6237 0.8765; neighbours 9 O at 2.43–2.69 Å
Cu ×8 at 0.2079 0.5898 0.4841; neighbours 3 O at 1.89–2.05 Å
Mo ×8 at 0.4088 0.7216 0.9154; neighbours 5 O at 1.74–2.56 Å
Mo ×8 at 0.2623 0.8718 0.7036; neighbours 4 O at 1.75–1.80 Å
O ×8 at 0.0446 0.6753 0.5078; neighbours 1 Mo at 1.78 Å, 1 Cu at 1.89 Å, 1 La at 2.69 Å
O ×8 at 0.2808 0.6016 0.9352; neighbours 1 Mo at 1.79 Å, 1 Cu at 2.05 Å, 1 La at 2.55 Å
O ×8 at 0.3998 0.8959 0.9563; neighbours 1 Mo at 1.85 Å, 1 Cu at 1.98 Å, 2 La at 2.61–2.67 Å
O ×8 at 0.3793 0.9911 0.7378; neighbours 1 Mo at 1.75 Å, 1 La at 2.43 Å
O ×8 at 0.2043 0.7955 0.8166; neighbours 2 Mo at 1.80–2.56 Å, 1 La at 2.52 Å
O ×8 at 0.4663 0.7102 0.7938; neighbours 1 Mo at 1.74 Å, 1 La at 2.56 Å
O ×8 at 0.1333 0.9548 0.6432; neighbours 1 Mo at 1.75 Å, 1 La at 2.47 Å
O ×8 at 0.3318 0.7562 0.6192; neighbours 1 Mo at 1.77 Å, 1 La at 2.50 Å
Volume 170.9 Å³ per formula unit, formation energy -2633 kJ/mol

---

Sb5IO7
Space group Pmn2_1 (No. 31), 52 atoms in the conventional cell
Cell: a = 12.097 Å, b = 13.527 Å, c = 6.447 Å
Sb ×4 at 0.7967 0.2314 0.9283; neighbours 3 O at 1.94–2.08 Å
Sb ×4 at 0.8559 0.7762 0.9878; neighbours 4 O at 1.97–2.32 Å
Sb ×2 at 0.0000 0.2704 0.4450; neighbours 3 O at 1.96–2.07 Å, 1 I at 3.30 Å
Sb ×2 at 0.0000 0.7232 0.4204; neighbours 3 O at 1.93–2.17 Å
Sb ×4 at 0.2226 0.4162 0.2751; neighbours 3 O at 1.94–1.98 Å
Sb ×4 at 0.1490 0.0532 0.3333; neighbours 3 O at 1.94–2.10 Å
I ×2 at 0.0000 0.4950 0.6460; neighbours 1 Sb at 3.30 Å
I ×2 at 0.0000 0.0092 0.8200
O ×4 at 0.8908 0.3121 0.2375; neighbours 2 Sb at 1.96–1.98 Å
O ×4 at 0.1430 0.8002 0.2991; neighbours 3 Sb at 2.03–2.17 Å
O ×4 at 0.2773 0.3501 0.5226; neighbours 2 Sb at 1.94–1.97 Å
O ×4 at 0.2066 0.1492 0.5292; neighbours 2 Sb at 1.94–2.09 Å
O ×4 at 0.2701 0.8809 0.6098; neighbours 2 Sb at 1.94 Å
O ×4 at 0.1998 0.6691 0.5719; neighbours 2 Sb at 1.98–2.01 Å
O ×2 at 0.0000 0.1322 0.3080; neighbours 3 Sb at 2.07–2.10 Å
O ×2 at 0.0000 0.6866 0.1318; neighbours 3 Sb at 1.93–2.32 Å
Volume 263.7 Å³ per formula unit, formation energy -1618 kJ/mol

---

Li2MnFeB2O6
Space group Cc (No. 9), 48 atoms in the conventional cell
Cell: a = 5.168 Å, b = 8.906 Å, c = 10.150 Å, β = 91.24 °
Li ×4 at 0.1647 0.4886 0.6667; neighbours 4 O at 1.88–1.99 Å
Li ×4 at 0.8415 0.4955 0.4145; neighbours 4 O at 1.89–2.04 Å
Mn ×4 at 0.8381 0.8334 0.3845; neighbours 5 O at 2.05–2.25 Å
Fe ×4 at 0.6613 0.3433 0.1329; neighbours 5 O at 1.97–2.20 Å
B ×4 at 0.1696 0.1698 0.1270; neighbours 3 O at 1.38 Å
B ×4 at 0.8344 0.1690 0.3754; neighbours 3 O at 1.37–1.39 Å
O ×4 at 0.0891 0.1570 0.4185; neighbours 1 B at 1.38 Å, 1 Li at 1.94 Å, 1 Mn at 2.06 Å, 1 Fe at 2.20 Å
O ×4 at 0.9063 0.1627 0.0993; neighbours 1 B at 1.38 Å, 1 Li at 1.97 Å, 1 Fe at 2.08 Å, 1 Mn at 2.20 Å
O ×4 at 0.2825 0.3038 0.1656; neighbours 1 B at 1.38 Å, 1 Li at 1.95 Å, 1 Fe at 2.02 Å, 1 Mn at 2.25 Å
O ×4 at 0.7305 0.3088 0.3446; neighbours 1 B at 1.39 Å, 1 Li at 1.89 Å, 1 Mn at 2.09 Å, 1 Fe at 2.19 Å
O ×4 at 0.1823 0.4562 0.8610; neighbours 1 B at 1.37 Å, 2 Li at 1.90–1.99 Å, 1 Mn at 2.05 Å
O ×4 at 0.8198 0.4568 0.6121; neighbours 1 B at 1.38 Å, 2 Li at 1.88–2.04 Å, 1 Fe at 1.97 Å
Volume 116.8 Å³ per formula unit, formation energy -2742 kJ/mol

---

KEuBiSnO6
Space group F-43m (No. 216), 40 atoms in the conventional cell
Cell: a = 8.168 Å
K ×4 at 0.7500 0.7500 0.7500; neighbours 12 O at 2.89 Å
Eu ×4 at 0.7500 0.2500 0.7500; neighbours 12 O at 2.89 Å
Sn ×4 at 0.0000 0.0000 0.0000; neighbours 6 O at 2.03 Å
Bi ×4 at 0.0000 0.0000 0.5000; neighbours 6 O at 2.06 Å
O ×24 at 0.7516 0.0000 0.0000; neighbours 1 Sn at 2.03 Å, 1 Bi at 2.06 Å, 2 K at 2.89 Å, 2 Eu at 2.89 Å
Volume 136.2 Å³ per formula unit, formation energy -1802 kJ/mol

---

U3Si
Space group I4/mcm (No. 140), 16 atoms in the conventional cell
Cell: a = 5.934 Å, c = 8.829 Å
U ×4 at 0.0000 0.5000 0.2500; neighbours 14 U at 2.86–4.41 Å, 4 Si at 2.97 Å
U ×8 at 0.7167 0.2167 0.0000; neighbours 14 U at 2.86–4.75 Å, 4 Si at 3.06 Å
Si ×4 at 0.5000 0.5000 0.2500; neighbours 12 U at 2.97–3.06 Å
Volume 77.7 Å³ per formula unit, formation energy -115 kJ/mol

---

Na6Sn4Ge5O22
Space group P-1 (No. 2), 74 atoms in the conventional cell
Cell: a = 6.447 Å, b = 10.188 Å, c = 15.402 Å, α = 91.87 °, β = 96.80 °, γ = 108.12 °
Na ×2 at 0.3807 0.1393 0.4519; neighbours 6 O at 2.30–2.62 Å
Na ×2 at 0.1089 0.3616 0.7609; neighbours 6 O at 2.23–2.98 Å
Na ×2 at 0.1684 0.0193 0.2639; neighbours 6 O at 2.19–2.53 Å
Na ×2 at 0.2876 0.9843 0.0571; neighbours 6 O at 2.30–3.04 Å
Na ×2 at 0.2698 0.4582 0.5547; neighbours 6 O at 2.36–2.90 Å
Na ×2 at 0.6162 0.3883 0.0519; neighbours 7 O at 2.24–3.00 Å
Sn ×2 at 0.7350 0.9501 0.3431; neighbours 6 O at 2.04–2.07 Å
Sn ×2 at 0.1554 0.8242 0.8468; neighbours 6 O at 2.00–2.10 Å
Sn ×2 at 0.2774 0.5290 0.1578; neighbours 6 O at 2.02–2.07 Å
Sn ×2 at 0.9083 0.6790 0.6601; neighbours 6 O at 2.01–2.09 Å
Ge ×2 at 0.3255 0.6613 0.3658; neighbours 4 O at 1.72–1.77 Å
Ge ×2 at 0.6998 0.8330 0.1335; neighbours 4 O at 1.72–1.78 Å
Ge ×2 at 0.0889 0.8404 0.4816; neighbours 4 O at 1.73–1.76 Å
Ge ×2 at 0.9559 0.6773 0.0214; neighbours 4 O at 1.74–1.77 Å
Ge ×2 at 0.4258 0.6636 0.7329; neighbours 4 O at 1.75–1.78 Å
O ×2 at 0.8203 0.3903 0.3431; neighbours 1 Ge at 1.78 Å, 1 Sn at 2.09 Å, 2 Na at 2.41–2.98 Å
O ×2 at 0.3567 0.2505 0.3236; neighbours 1 Ge at 1.75 Å, 1 Sn at 2.09 Å, 2 Na at 2.32–2.38 Å
O ×2 at 0.8877 0.1281 0.2842; neighbours 3 Sn at 2.07–2.10 Å, 1 Na at 2.44 Å
O ×2 at 0.8134 0.8445 0.2432; neighbours 1 Ge at 1.75 Å, 1 Sn at 2.05 Å, 2 Na at 2.31–2.40 Å
O ×2 at 0.5428 0.4900 0.2271; neighbours 1 Ge at 1.76 Å, 1 Sn at 2.06 Å, 2 Na at 2.27–3.00 Å
O ×2 at 0.0735 0.3596 0.2098; neighbours 3 Sn at 2.05–2.08 Å
O ×2 at 0.5841 0.2331 0.1755; neighbours 1 Ge at 1.75 Å, 1 Sn at 2.00 Å, 2 Na at 2.50–3.04 Å
O ×2 at 0.9942 0.5616 0.0976; neighbours 1 Ge at 1.74 Å, 1 Sn at 2.07 Å, 2 Na at 2.52 Å
O ×2 at 0.4829 0.6849 0.1011; neighbours 1 Ge at 1.72 Å, 1 Sn at 2.02 Å, 1 Na at 2.40 Å
O ×2 at 0.9210 0.8205 0.0784; neighbours 2 Ge at 1.77 Å, 1 Na at 2.50 Å
O ×2 at 0.8193 0.2432 0.0317; neighbours 1 Ge at 1.74 Å, 1 Sn at 2.02 Å, 2 Na at 2.30–2.51 Å
O ×2 at 0.2803 0.4103 0.0499; neighbours 1 Ge at 1.74 Å, 1 Sn at 2.03 Å, 2 Na at 2.24–2.59 Å
O ×2 at 0.3478 0.0164 0.9015; neighbours 1 Ge at 1.75 Å, 1 Sn at 2.05 Å, 2 Na at 2.36–2.49 Å
O ×2 at 0.7519 0.3421 0.7451; neighbours 1 Ge at 1.72 Å, 1 Sn at 2.02 Å, 1 Na at 2.23 Å
O ×2 at 0.9680 0.0435 0.5909; neighbours 1 Ge at 1.74 Å, 1 Sn at 2.04 Å, 2 Na at 2.43–2.53 Å
O ×2 at 0.4160 0.2238 0.5982; neighbours 1 Ge at 1.73 Å, 1 Sn at 2.04 Å, 2 Na at 2.35–2.90 Å
O ×2 at 0.6832 0.5006 0.5987; neighbours 1 Ge at 1.74 Å, 1 Sn at 2.06 Å, 2 Na at 2.45–2.57 Å
O ×2 at 0.8790 0.2959 0.5835; neighbours 2 Ge at 1.76 Å, 2 Na at 2.65–2.90 Å
O ×2 at 0.8842 0.7454 0.5390; neighbours 1 Ge at 1.73 Å, 1 Sn at 2.01 Å, 2 Na at 2.36 Å
O ×2 at 0.6815 0.0653 0.4456; neighbours 1 Ge at 1.74 Å, 1 Sn at 2.06 Å, 2 Na at 2.30–2.62 Å
O ×2 at 0.4495 0.9419 0.2674; neighbours 1 Sn at 2.04 Å, 1 Na at 2.19 Å
O ×2 at 0.0988 0.1029 0.1289; neighbours 1 Sn at 2.06 Å, 2 Na at 2.30 Å
Volume 476.0 Å³ per formula unit, formation energy -6906 kJ/mol